# Relaxed crystal structures (calculated, ±0.05 eV per atom)

Li3V2O4F2
Space group P-1 (No. 2), 33 atoms in the conventional cell
Cell: a = 4.992 Å, b = 5.063 Å, c = 14.893 Å, α = 93.20 °, β = 93.90 °, γ = 119.46 °
Li ×2 at 0.4518 0.2909 0.3651; neighbours 3 F at 1.83–1.86 Å, 1 O at 1.94 Å
Li ×2 at 0.1572 0.3444 0.4996; neighbours 6 F at 1.97–2.14 Å
Li ×2 at 0.2155 0.0481 0.6347; neighbours 3 F at 1.82–1.86 Å, 1 O at 1.94 Å
Li ×2 at 0.6631 0.8259 0.0000; neighbours 6 O at 2.08–2.20 Å
Li ×1 at 0.5000 0.0000 0.5000; neighbours 6 F at 1.92–2.09 Å
V ×2 at 0.2856 0.4422 0.8326; neighbours 6 O at 1.82–2.05 Å
V ×2 at 0.0495 0.2234 0.1639; neighbours 6 O at 1.94–2.06 Å
V ×2 at 0.6174 0.1102 0.8363; neighbours 6 O at 1.94–2.05 Å
O ×2 at 0.3813 0.5316 0.0915; neighbours 3 V at 1.89–2.06 Å, 2 Li at 2.11 Å
O ×2 at 0.9432 0.4213 0.7731; neighbours 3 V at 1.82–1.97 Å
O ×2 at 0.9802 0.1235 0.9076; neighbours 3 V at 1.94–2.05 Å, 2 Li at 2.08–2.20 Å
O ×2 at 0.5912 0.7461 0.7662; neighbours 3 V at 1.93–2.01 Å, 1 Li at 1.94 Å
O ×2 at 0.7352 0.9079 0.2338; neighbours 3 V at 1.93–2.01 Å, 1 Li at 1.94 Å
O ×2 at 0.6751 0.1872 0.0925; neighbours 3 V at 1.94–2.05 Å, 2 Li at 2.08–2.20 Å
F ×2 at 0.5003 0.3582 0.5774; neighbours 5 Li at 1.83–2.11 Å
F ×2 at 0.1434 0.0032 0.4226; neighbours 5 Li at 1.82–2.14 Å
F ×2 at 0.7843 0.2837 0.4262; neighbours 5 Li at 1.86–2.01 Å
Volume 108.4 Å³ per formula unit, formation energy -29.83 eV per formula unit

PdAg2Au
Space group Cm (No. 8), 8 atoms in the conventional cell
Cell: a = 9.366 Å, b = 2.832 Å, c = 4.910 Å, β = 100.06 °
Ag ×2 at 0.0007 0.0000 0.4992; neighbours 5 Ag at 2.80–2.85 Å, 3 Au at 2.83 Å, 4 Pd at 2.83 Å
Ag ×2 at 0.2479 0.0000 0.2488; neighbours 5 Ag at 2.80–2.85 Å, 4 Au at 2.82–2.85 Å, 3 Pd at 2.82 Å
Pd ×2 at 0.9987 0.5000 0.9976; neighbours 3 Au at 2.79–2.84 Å, 7 Ag at 2.82–2.84 Å, 2 Pd at 2.83 Å
Au ×2 at 0.2522 0.5000 0.7544; neighbours 3 Pd at 2.79–2.84 Å, 7 Ag at 2.82–2.85 Å, 2 Au at 2.83 Å
Volume 64.1 Å³ per formula unit, formation energy -0.32 eV per formula unit

Ba4MgC4N8F2
Space group P2_1/c (No. 14), 38 atoms in the conventional cell
Cell: a = 8.326 Å, b = 8.509 Å, c = 8.385 Å, β = 109.02 °
Ba ×4 at 0.2121 0.1674 0.5876; neighbours 2 F at 2.66–2.71 Å, 8 N at 2.74–3.43 Å
Ba ×4 at 0.2421 0.6737 0.7420; neighbours 2 F at 2.55–2.66 Å, 8 N at 2.81–3.27 Å
Mg ×2 at 0.5000 0.0000 0.0000; neighbours 6 N at 2.17–2.23 Å
C ×4 at 0.5063 0.8571 0.6435; neighbours 2 N at 1.23 Å
C ×4 at 0.0745 0.9454 0.8402; neighbours 2 N at 1.23 Å
N ×4 at 0.4978 0.9589 0.7442; neighbours 1 C at 1.23 Å, 1 Mg at 2.17 Å, 4 Ba at 2.81–3.43 Å
N ×4 at 0.4870 0.2521 0.9548; neighbours 1 C at 1.23 Å, 1 Mg at 2.18 Å, 4 Ba at 2.87–3.27 Å
N ×4 at 0.2172 0.9995 0.9118; neighbours 1 C at 1.23 Å, 1 Mg at 2.23 Å, 4 Ba at 3.06–3.20 Å
N ×4 at 0.0653 0.3871 0.7344; neighbours 1 C at 1.23 Å, 4 Ba at 2.74–3.20 Å
F ×4 at 0.1291 0.8700 0.5014; neighbours 4 Ba at 2.55–2.71 Å
Volume 280.8 Å³ per formula unit, formation energy -26.07 eV per formula unit

PtSi
Space group Pnma (No. 62), 8 atoms in the conventional cell
Cell: a = 5.609 Å, b = 3.573 Å, c = 5.897 Å
Si ×4 at 0.1768 0.7500 0.5828; neighbours 6 Pt at 2.41–2.64 Å
Pt ×4 at 0.9952 0.7500 0.1915; neighbours 6 Si at 2.41–2.64 Å, 4 Pt at 2.88 Å
Volume 29.5 Å³ per formula unit, formation energy -1.23 eV per formula unit